## Relaxed crystal structures (computed, ±1.2 kcal/mol per atom)

### MgV2Si3O12
Space group Iba2 (No. 45), 144 atoms in the conventional cell
Cell: a = 11.561 Å, b = 11.634 Å, c = 11.556 Å
Mg ×8 at 0.7753 0.3739 0.2753; neighbours 6 O at 2.04–2.41 Å
V ×8 at 0.2555 0.9910 0.5067; neighbours 6 O at 1.76–2.01 Å
V ×8 at 0.0088 0.7584 0.7522; neighbours 6 O at 1.76–2.00 Å
Si ×8 at 0.7525 0.8755 0.7493; neighbours 4 O at 1.61–1.65 Å
Si ×4 at 0.0000 0.5000 0.8692; neighbours 4 O at 1.61–1.65 Å
Si ×8 at 0.1210 0.7447 0.4991; neighbours 4 O at 1.61–1.67 Å
Si ×4 at 0.0000 0.0000 0.1122; neighbours 4 O at 1.60–1.66 Å
O ×8 at 0.8436 0.7785 0.7093; neighbours 1 Si at 1.61 Å, 1 V at 1.99 Å, 1 Mg at 2.09 Å
O ×8 at 0.1024 0.4553 0.4584; neighbours 1 Si at 1.65 Å, 1 V at 1.78 Å
O ×8 at 0.1063 0.0454 0.5364; neighbours 1 Si at 1.60 Å, 1 V at 1.87 Å
O ×8 at 0.7912 0.6498 0.9493; neighbours 1 Si at 1.61 Å, 1 V at 2.01 Å, 1 Mg at 2.04 Å
O ×8 at 0.2021 0.5369 0.6493; neighbours 1 Si at 1.65 Å, 1 V at 1.80 Å, 1 Mg at 2.41 Å
O ×8 at 0.7901 0.0271 0.3412; neighbours 1 Si at 1.61 Å, 1 V at 2.00 Å, 1 Mg at 2.08 Å
O ×8 at 0.0398 0.7047 0.6047; neighbours 1 Si at 1.61 Å, 1 V at 1.85 Å
O ×8 at 0.9496 0.6009 0.7883; neighbours 1 Si at 1.61 Å, 1 V at 2.00 Å, 1 Mg at 2.04 Å
O ×8 at 0.9626 0.2054 0.3961; neighbours 1 Si at 1.64 Å, 1 V at 1.80 Å
O ×8 at 0.0414 0.1008 0.2057; neighbours 1 Si at 1.66 Å, 1 V at 1.76 Å
O ×8 at 0.8482 0.7137 0.2967; neighbours 1 Si at 1.65 Å, 1 V at 1.81 Å, 1 Mg at 2.36 Å
O ×8 at 0.2918 0.3510 0.5409; neighbours 1 Si at 1.67 Å, 1 V at 1.76 Å
Volume 194.3 Å³ per formula unit, formation energy −1089 kcal/mol

### KCdC3O6
Space group P-1 (No. 2), 22 atoms in the conventional cell
Cell: a = 6.256 Å, b = 6.632 Å, c = 8.978 Å, α = 71.46 °, β = 73.77 °, γ = 61.90 °
K ×2 at 0.2358 0.7682 0.7417; neighbours 7 O at 2.69–3.25 Å
Cd ×1 at 0.5000 0.0000 0.0000; neighbours 6 O at 2.24–2.35 Å
Cd ×1 at 0.0000 0.5000 0.5000; neighbours 6 O at 2.28–2.30 Å
C ×2 at 0.4724 0.1729 0.6511; neighbours 2 O at 1.25 Å, 1 C at 1.56 Å
C ×2 at 0.8214 0.5130 0.8805; neighbours 2 O at 1.24 Å
C ×2 at 0.7175 0.1663 0.6683; neighbours 2 O at 1.25 Å, 1 C at 1.56 Å
O ×2 at 0.3562 0.0905 0.7727; neighbours 1 C at 1.25 Å, 1 Cd at 2.25 Å, 1 K at 2.69 Å
O ×2 at 0.8816 0.6045 0.7415; neighbours 1 C at 1.24 Å, 1 Cd at 2.30 Å, 1 K at 2.89 Å
O ×2 at 0.7022 0.5984 0.9982; neighbours 1 C at 1.24 Å, 1 Cd at 2.35 Å, 1 K at 2.74 Å
O ×2 at 0.4050 0.2659 0.5174; neighbours 1 C at 1.25 Å, 1 Cd at 2.28 Å, 1 K at 2.73 Å
O ×2 at 0.7732 0.0953 0.8053; neighbours 1 C at 1.25 Å, 1 Cd at 2.24 Å, 1 K at 2.71 Å
O ×2 at 0.8408 0.2339 0.5445; neighbours 1 C at 1.25 Å, 1 Cd at 2.29 Å, 2 K at 2.75–3.25 Å
Volume 153.9 Å³ per formula unit, formation energy −336 kcal/mol

### AlV2O4
Space group Imma (No. 74), 28 atoms in the conventional cell
Cell: a = 5.698 Å, b = 5.901 Å, c = 8.100 Å
Al ×4 at 0.7500 0.7500 0.7500; neighbours 6 O at 1.90–1.94 Å
V ×4 at 0.0000 0.0000 0.0000; neighbours 6 O at 1.97–2.02 Å
V ×4 at 0.2500 0.7500 0.2500; neighbours 6 O at 2.15 Å, 2 V at 2.85 Å
O ×8 at 0.7709 0.7500 0.9844; neighbours 1 Al at 1.90 Å, 3 V at 1.97–2.15 Å
O ×8 at 0.0000 0.0259 0.2487; neighbours 2 Al at 1.94 Å, 3 V at 2.02–2.16 Å
Volume 68.1 Å³ per formula unit, formation energy −423 kcal/mol

### MoWTeSe3
Space group P3m1 (No. 156), 12 atoms in the conventional cell
Cell: a = 3.333 Å, c = 35.891 Å
Te ×1 at 0.3333 0.6667 0.3365; neighbours 3 W at 2.69 Å
Te ×1 at 0.3333 0.6667 0.2318; neighbours 3 W at 2.69 Å
Mo ×1 at 0.3333 0.6667 0.0947; neighbours 6 Se at 2.53 Å
Mo ×1 at 0.3333 0.6667 0.4727; neighbours 6 Se at 2.53 Å
W ×1 at 0.6667 0.3333 0.2841; neighbours 6 Te at 2.69 Å, 6 W at 3.33 Å
W ×1 at 0.6667 0.3333 0.6514; neighbours 6 Se at 2.54 Å
Se ×1 at 0.3333 0.6667 0.6974; neighbours 3 W at 2.54 Å
Se ×1 at 0.6667 0.3333 0.0488; neighbours 3 Mo at 2.53 Å
Se ×1 at 0.6667 0.3333 0.4268; neighbours 3 Mo at 2.53 Å
Se ×1 at 0.6667 0.3333 0.1406; neighbours 3 Mo at 2.53 Å
Se ×1 at 0.6667 0.3333 0.5186; neighbours 3 Mo at 2.53 Å
Se ×1 at 0.3333 0.6667 0.6053; neighbours 3 W at 2.54 Å
Volume 172.7 Å³ per formula unit, formation energy −73 kcal/mol

### LiAgF2
Space group R-3m (No. 166), 12 atoms in the conventional cell
Cell: a = 2.980 Å, c = 16.937 Å
Li ×3 at 0.3333 0.6667 0.1667; neighbours 6 F at 2.04 Å
Ag ×3 at 0.6667 0.3333 0.3333; neighbours 6 F at 2.44 Å
F ×6 at 0.6667 0.3333 0.1023; neighbours 3 Li at 2.04 Å, 3 Ag at 2.44 Å
Volume 43.4 Å³ per formula unit, formation energy −193 kcal/mol

### Li2Fe2H3P4O16
Space group P1 (No. 1), 27 atoms in the conventional cell
Cell: a = 4.856 Å, b = 7.324 Å, c = 7.886 Å, α = 89.12 °, β = 88.39 °, γ = 77.67 °
Li ×1 at 0.3626 0.1595 0.8658; neighbours 5 O at 1.90–2.42 Å
Li ×1 at 0.5974 0.8393 0.1293; neighbours 5 O at 1.90–2.27 Å
Fe ×1 at 0.4871 0.9987 0.5004; neighbours 6 O at 1.93–2.05 Å
Fe ×1 at 0.9902 0.5018 0.9983; neighbours 6 O at 1.84–2.00 Å
P ×1 at 0.1036 0.7441 0.3379; neighbours 4 O at 1.50–1.57 Å
P ×1 at 0.3702 0.7607 0.8469; neighbours 4 O at 1.51–1.59 Å
P ×1 at 0.6097 0.2477 0.1569; neighbours 4 O at 1.49–1.58 Å
P ×1 at 0.8717 0.2515 0.6620; neighbours 4 O at 1.50–1.57 Å
H ×1 at 0.3929 0.5297 0.4864; neighbours 1 O at 0.98 Å
H ×1 at 0.8938 0.4989 0.5239; neighbours 1 O at 0.98 Å
H ×1 at 0.9418 0.0276 0.0169; neighbours 1 O at 1.00 Å
O ×1 at 0.9695 0.3051 0.8343; neighbours 1 P at 1.54 Å, 1 Fe at 1.97 Å, 1 Li at 2.00 Å
O ×1 at 0.1189 0.1431 0.5625; neighbours 1 P at 1.50 Å, 1 Fe at 1.93 Å
O ×1 at 0.1517 0.6287 0.8337; neighbours 1 P at 1.59 Å, 1 Fe at 1.84 Å
O ×1 at 0.2091 0.5525 0.4328; neighbours 1 H at 0.98 Å, 1 P at 1.57 Å
O ×1 at 0.3658 0.3381 0.0461; neighbours 1 P at 1.52 Å, 1 Li at 1.95 Å, 1 Fe at 2.00 Å
O ×1 at 0.5255 0.1946 0.3314; neighbours 1 P at 1.49 Å, 1 Fe at 1.98 Å
O ×1 at 0.2482 0.9388 0.9418; neighbours 1 P at 1.51 Å, 2 Li at 1.90–2.27 Å
O ×1 at 0.3423 0.8479 0.3182; neighbours 1 P at 1.52 Å, 1 Li at 1.90 Å, 1 Fe at 2.05 Å
O ×1 at 0.6342 0.1467 0.6837; neighbours 1 P at 1.52 Å, 1 Li at 1.91 Å, 1 Fe at 2.05 Å
O ×1 at 0.7421 0.0593 0.0618; neighbours 1 H at 1.00 Å, 1 P at 1.58 Å, 2 Li at 1.95–2.42 Å
O ×1 at 0.4453 0.7963 0.6642; neighbours 1 P at 1.51 Å, 1 Fe at 1.99 Å
O ×1 at 0.6179 0.6548 0.9499; neighbours 1 P at 1.53 Å, 1 Li at 1.96 Å, 1 Fe at 1.96 Å
O ×1 at 0.7431 0.4380 0.5644; neighbours 1 H at 0.98 Å, 1 P at 1.57 Å
O ×1 at 0.8298 0.3701 0.1665; neighbours 1 P at 1.54 Å, 1 Fe at 1.88 Å
O ×1 at 0.8558 0.8518 0.4374; neighbours 1 P at 1.50 Å, 1 Fe at 1.94 Å
O ×1 at 0.0058 0.6928 0.1649; neighbours 1 P at 1.53 Å, 1 Fe at 1.95 Å, 1 Li at 2.07 Å
Volume 273.9 Å³ per formula unit, formation energy −1296 kcal/mol

### Na8Mg2Sc2Si3S3O24
Space group P1 (No. 1), 126 atoms in the conventional cell
Cell: a = 8.969 Å, b = 8.999 Å, c = 21.838 Å, α = 90.38 °, β = 90.13 °, γ = 119.76 °
Na: neighbours 5 to 9 O at 2.19–3.04 Å
Mg: neighbours 5 to 6 O at 1.91–2.48 Å
Sc: neighbours 6 O at 1.93–2.33 Å
Si: neighbours 4 O at 1.59–1.66 Å
S: neighbours 4 O at 1.45–1.50 Å
O: neighbours 0 to 1 Si at 1.59–1.66 Å, 0 to 1 Mg at 1.91–2.48 Å, 1 to 4 Na at 2.19–3.04 Å, 0 to 1 S at 1.45–1.50 Å, 0 to 1 Sc at 1.93–2.33 Å
Volume 510.0 Å³ per formula unit, formation energy −2504 kcal/mol

### Li2FeF4
Space group P2_1/c (No. 14), 56 atoms in the conventional cell
Cell: a = 6.823 Å, b = 8.661 Å, c = 10.052 Å, β = 93.79 °
Li ×4 at 0.6828 0.4398 0.3467; neighbours 4 F at 1.78–1.90 Å
Li ×4 at 0.7435 0.9163 0.1430; neighbours 4 F at 1.82–1.88 Å
Li ×4 at 0.8401 0.5612 0.1131; neighbours 5 F at 1.86–2.13 Å
Li ×4 at 0.7204 0.1073 0.3676; neighbours 5 F at 1.84–2.17 Å
Fe ×4 at 0.5334 0.7465 0.3883; neighbours 6 F at 1.93–2.26 Å
Fe ×4 at 0.0021 0.7227 0.3723; neighbours 5 F at 1.90–2.14 Å
F ×4 at 0.5515 0.0518 0.2007; neighbours 3 Li at 1.88–2.03 Å, 1 Fe at 1.98 Å
F ×4 at 0.5970 0.2811 0.4387; neighbours 2 Li at 1.78–1.89 Å, 1 Fe at 2.02 Å
F ×4 at 0.7628 0.7363 0.2362; neighbours 2 Li at 1.82–2.05 Å, 2 Fe at 2.06–2.26 Å
F ×4 at 0.6770 0.9250 0.4551; neighbours 2 Li at 1.84–1.88 Å, 1 Fe at 1.93 Å
F ×4 at 0.7460 0.3457 0.1883; neighbours 2 Li at 1.86–2.13 Å, 2 Fe at 2.14–2.18 Å
F ×4 at 0.7770 0.5965 0.4637; neighbours 2 Li at 1.84–1.88 Å, 2 Fe at 2.14–2.20 Å
F ×4 at 0.9362 0.0392 0.2298; neighbours 3 Li at 1.86–2.17 Å, 1 Fe at 1.95 Å
F ×4 at 0.0432 0.6588 0.0308; neighbours 2 Li at 1.86–1.90 Å, 1 Fe at 1.90 Å
Volume 74.1 Å³ per formula unit, formation energy −454 kcal/mol